# Relaxed crystal structures (calculated, ±3 kJ/mol per atom)

MgMo3WTe2Se4S2
Space group Cm (No. 8), 26 atoms in the conventional cell
Cell: a = 5.729 Å, b = 3.308 Å, c = 39.310 Å, β = 92.72 °
Mg ×2 at 0.6227 0.0000 0.3723; neighbours 1 S at 2.65 Å, 1 Se at 2.82 Å
Te ×2 at 0.1855 0.0000 0.0512; neighbours 3 Mo at 2.68 Å, 6 Te at 3.31 Å
Te ×2 at 0.2166 0.0000 0.1470; neighbours 3 Mo at 2.68 Å, 6 Te at 3.31 Å
Mo ×2 at 0.5343 0.0000 0.0990; neighbours 6 Te at 2.68 Å, 6 Mo at 3.31 Å
Mo ×2 at 0.4954 0.5000 0.4865; neighbours 6 Se at 2.53 Å
Mo ×2 at 0.2551 0.0000 0.2664; neighbours 6 S at 2.43 Å
W ×2 at 0.2189 0.5000 0.6507; neighbours 6 Se at 2.53 Å
Se ×2 at 0.0660 0.0000 0.6930; neighbours 3 W at 2.53 Å
Se ×2 at 0.6483 0.0000 0.4443; neighbours 3 Mo at 2.53 Å, 1 Mg at 2.82 Å
Se ×2 at 0.6758 0.0000 0.5287; neighbours 3 Mo at 2.53 Å
Se ×2 at 0.0384 0.0000 0.6084; neighbours 3 W at 2.53 Å
S ×2 at 0.6009 0.0000 0.3048; neighbours 3 Mo at 2.43 Å, 1 Mg at 2.65 Å
S ×2 at 0.5759 0.0000 0.2281; neighbours 3 Mo at 2.43 Å
Volume 372.1 Å³ per formula unit, formation energy -702 kJ/mol

MgMoW3Te4Se2S2
Space group Cm (No. 8), 26 atoms in the conventional cell
Cell: a = 5.817 Å, b = 3.359 Å, c = 40.035 Å, β = 92.75 °
Mg ×2 at 0.1681 0.0000 0.6299; neighbours 1 S at 2.70 Å, 1 Se at 2.90 Å
Te ×2 at 0.7198 0.0000 0.2998; neighbours 3 W at 2.69 Å
Te ×2 at 0.6007 0.0000 0.9457; neighbours 3 Mo at 2.69 Å
Te ×2 at 0.5700 0.0000 0.8526; neighbours 3 Mo at 2.69 Å
Te ×2 at 0.7507 0.0000 0.3931; neighbours 3 W at 2.69 Å
Mo ×2 at 0.2521 0.0000 0.8992; neighbours 6 Te at 2.69 Å, 6 Mo at 3.36 Å
W ×2 at 0.7938 0.0000 0.5163; neighbours 6 Se at 2.54 Å
W ×2 at 0.5362 0.0000 0.7347; neighbours 6 S at 2.45 Å
W ×2 at 0.0686 0.0000 0.3464; neighbours 6 Te at 2.69 Å, 6 W at 3.36 Å
Se ×2 at 0.1408 0.0000 0.5574; neighbours 3 W at 2.54 Å, 1 Mg at 2.90 Å
Se ×2 at 0.1135 0.0000 0.4752; neighbours 3 W at 2.54 Å
S ×2 at 0.1905 0.0000 0.6973; neighbours 3 W at 2.45 Å, 1 Mg at 2.70 Å
S ×2 at 0.2152 0.0000 0.7721; neighbours 3 W at 2.45 Å
Volume 390.7 Å³ per formula unit, formation energy -463 kJ/mol